Relaxed crystal structure (computed, ±0.05 eV/atom)

BaH2Cl2
Space group R-3m (No. 166), 15 atoms in the conventional cell
Cell: a = 5.204 Å, c = 12.534 Å
Ba ×3 at 0.0000 0.0000 0.5000; neighbours 8 Cl at 3.16 Å
H ×6 at 0.6667 0.3333 0.3627; neighbours 1 H at 0.74 Å
Cl ×6 at 0.6667 0.3333 0.5812; neighbours 4 Ba at 3.16 Å
Volume 98.1 Å³ per formula unit, formation energy -1.789 eV/atom

* * *

Relaxed crystal structures (±1.2 kcal/mol per atom)

### Ba2HCl2
Space group R3m (No. 160), 15 atoms in the conventional cell
Cell: a = 4.676 Å, c = 27.345 Å
Ba ×3 at 0.3333 0.6667 0.1074; neighbours 1 H at 2.70 Å, 3 Cl at 3.04 Å
Ba ×3 at 0.3333 0.6667 0.3066; neighbours 3 H at 2.87 Å, 3 Cl at 3.04 Å
H ×3 at 0.0000 0.0000 0.3419; neighbours 4 Ba at 2.70–2.87 Å
Cl ×3 at 0.6667 0.3333 0.2556; neighbours 3 Ba at 3.04 Å
Cl ×3 at 0.0000 0.0000 0.1582; neighbours 3 Ba at 3.04 Å
Volume 172.6 Å³ per formula unit, formation energy -200 kcal/mol

### BaH2Cl2O7
Space group C2/c (No. 15), 48 atoms in the conventional cell
Cell: a = 12.416 Å, b = 7.809 Å, c = 8.834 Å, β = 131.40 °
Ba ×4 at 0.0000 0.1443 0.7500; neighbours 11 O at 2.69–2.97 Å, 8 Cl at 3.60–4.07 Å
H ×8 at 0.5432 0.2271 0.8661; neighbours 1 O at 0.97 Å
Cl ×8 at 0.1952 0.5263 0.6942; neighbours 3 O at 1.48 Å, 4 Ba at 3.60–4.07 Å
O ×4 at 0.5000 0.2997 0.7500; neighbours 2 H at 0.97 Å, 1 Ba at 2.69 Å
O ×8 at 0.1909 0.4088 0.0314; neighbours 1 Cl at 1.49 Å, 2 Ba at 2.88–2.97 Å
O ×8 at 0.6160 0.1383 0.1212; neighbours 1 Cl at 1.48 Å, 1 Ba at 2.90 Å
O ×8 at 0.8484 0.0141 0.3652; neighbours 1 Cl at 1.48 Å, 2 Ba at 2.77–2.94 Å
Volume 160.6 Å³ per formula unit, formation energy -269 kcal/mol

### BaH2Cl2O
Space group Pnma (No. 62), 24 atoms in the conventional cell
Cell: a = 10.914 Å, b = 4.474 Å, c = 9.008 Å
Ba ×4 at 0.6913 0.7500 0.9005; neighbours 2 O at 2.81 Å, 7 Cl at 3.13–3.35 Å
H ×4 at 0.9164 0.2500 0.8423; neighbours 1 O at 0.97 Å
H ×4 at 0.8850 0.2500 0.0066; neighbours 1 O at 0.97 Å
Cl ×4 at 0.6023 0.2500 0.1251; neighbours 4 Ba at 3.17–3.35 Å
Cl ×4 at 0.6229 0.2500 0.6721; neighbours 3 Ba at 3.13–3.18 Å
O ×4 at 0.8469 0.2500 0.9099; neighbours 2 H at 0.97 Å, 2 Ba at 2.81 Å
Volume 110.0 Å³ per formula unit, formation energy -285 kcal/mol